Isostructural Pr6Fe13Z, Z = As, Sb and Bi, I4/mcm (No. 140) (calculated, from a machine-learned potential, ±1.2 kcal/mol per atom)

compound	a (Å)	c (Å)	volume per formula unit (Å³)	Z–Pr distance (Å)	energy of formation (kcal/mol)
Pr6Fe13As	8.022	22.565	363.0	3.15	-70
Pr6Fe13Sb	8.057	23.136	375.5	3.32	-67
Pr6Fe13Bi	8.066	23.330	379.5	3.37	-56

---

Isostructural Pr6Fe13A, A = Ga, In and Tl, I4/mcm (No. 140)

compound,a (Å),c (Å),A–Pr distance (Å),energy of formation (kcal/mol)
Pr6Fe13Ga,8.039,22.802,3.19,-27
Pr6Fe13In,8.060,23.327,3.34,-26
Pr6Fe13Tl,8.054,23.339,3.35,-27